Relaxed crystal structures (calculated, ±1.5 kcal/mol per atom)

### Li7Sr2CuN4
Space group Imm2 (No. 44), 28 atoms in the conventional cell
Cell: a = 3.727 Å, b = 3.808 Å, c = 27.021 Å
Sr ×2 at 0.5000 0.0000 0.3752; neighbours 4 N at 2.63 Å
Sr ×2 at 0.0000 0.0000 0.1255; neighbours 4 N at 2.61–2.67 Å
Li ×2 at 0.0000 0.0000 0.0199; neighbours 3 N at 2.09–2.14 Å
Li ×2 at 0.5000 0.0000 0.2719; neighbours 3 N at 2.09–2.12 Å
Li ×2 at 0.5000 0.0000 0.4773; neighbours 3 N at 2.12 Å
Li ×2 at 0.0000 0.0000 0.2290; neighbours 3 N at 2.10 Å
Li ×2 at 0.0000 0.5000 0.3033; neighbours 2 N at 1.91 Å
Li ×2 at 0.0000 0.5000 0.4484; neighbours 2 N at 1.87 Å
Li ×2 at 0.5000 0.5000 0.1976; neighbours 2 N at 1.91 Å
Cu ×2 at 0.5000 0.5000 0.0541; neighbours 2 N at 1.86 Å
N ×2 at 0.0000 0.0000 0.3067; neighbours 5 Li at 1.91–2.10 Å, 2 Sr at 2.63 Å
N ×2 at 0.0000 0.5000 0.0561; neighbours 2 Cu at 1.86 Å, 3 Li at 2.13 Å, 2 Sr at 2.67 Å
N ×2 at 0.5000 0.0000 0.1933; neighbours 5 Li at 1.91–2.12 Å, 2 Sr at 2.61 Å
N ×2 at 0.5000 0.5000 0.4426; neighbours 5 Li at 1.87–2.12 Å, 2 Sr at 2.63 Å
Volume 191.7 Å³ per formula unit, formation energy -155 kcal/mol

---

### PtIn2
Space group P4/mmm (No. 123), 3 atoms in the conventional cell
Cell: a = 3.172 Å, c = 6.130 Å
In ×2 at 0.0000 0.0000 0.2286; neighbours 4 Pt at 2.79 Å, 6 In at 2.80–3.33 Å
Pt ×1 at 0.5000 0.5000 0.5000; neighbours 8 In at 2.79 Å, 4 Pt at 3.17 Å
Volume 61.7 Å³ per formula unit, formation energy -26 kcal/mol

---

### BaPdF4
Space group I4/mcm (No. 140), 24 atoms in the conventional cell
Cell: a = 6.106 Å, c = 10.923 Å
Ba ×4 at 0.0000 0.0000 0.2500; neighbours 8 F at 2.65 Å
Pd ×4 at 0.0000 0.5000 0.0000; neighbours 4 F at 1.97 Å
F ×16 at 0.3378 0.8378 0.1268; neighbours 1 Pd at 1.97 Å, 2 Ba at 2.65 Å
Volume 101.8 Å³ per formula unit, formation energy -385 kcal/mol

---

### SrFeTiP3O12
Space group R3c (No. 161), 108 atoms in the conventional cell
Cell: a = 8.467 Å, c = 22.460 Å
Sr ×6 at 0.3333 0.6667 0.6648; neighbours 6 O at 2.52–2.55 Å
Ti ×6 at 0.6667 0.3333 0.4830; neighbours 6 O at 1.88–2.01 Å
Fe ×6 at 0.0000 0.0000 0.3504; neighbours 6 O at 1.93–2.03 Å
P ×18 at 0.3347 0.9563 0.4174; neighbours 4 O at 1.51–1.55 Å
O ×18 at 0.6306 0.1227 0.6392; neighbours 1 P at 1.51 Å, 1 Fe at 1.93 Å
O ×18 at 0.5124 0.1403 0.4236; neighbours 1 P at 1.54 Å, 1 Ti at 2.01 Å, 1 Sr at 2.55 Å
O ×18 at 0.1751 0.9886 0.4093; neighbours 1 P at 1.52 Å, 1 Fe at 2.03 Å, 1 Sr at 2.52 Å
O ×18 at 0.8381 0.5347 0.5277; neighbours 1 P at 1.55 Å, 1 Ti at 1.88 Å
Volume 232.4 Å³ per formula unit, formation energy -1143 kcal/mol

---

### Mn23B2C4
Space group Imm2 (No. 44), 58 atoms in the conventional cell
Cell: a = 7.434 Å, b = 10.560 Å, c = 7.436 Å
Mn ×8 at 0.3321 0.3258 0.6697; neighbours 1 C at 2.09 Å, 1 B at 2.13 Å, 14 Mn at 2.39–3.68 Å
Mn ×2 at 0.0000 0.0000 0.3487; neighbours 2 B at 2.11 Å, 14 Mn at 2.36–3.66 Å
Mn ×8 at 0.6691 0.3318 0.3328; neighbours 2 C at 2.10 Å, 14 Mn at 2.39–3.55 Å
Mn ×2 at 0.0000 0.0000 0.6659; neighbours 2 C at 2.09 Å, 14 Mn at 2.36–3.52 Å
Mn ×4 at 0.1589 0.5000 0.4942; neighbours 1 C at 2.08 Å, 1 B at 2.12 Å, 14 Mn at 2.36–3.66 Å
Mn ×4 at 0.5000 0.1207 0.2617; neighbours 1 C at 2.06 Å, 2 B at 2.12 Å, 13 Mn at 2.39–3.56 Å
Mn ×4 at 0.5000 0.1170 0.7343; neighbours 3 C at 2.08 Å, 13 Mn at 2.41–3.51 Å
Mn ×8 at 0.2360 0.3813 0.0014; neighbours 2 C at 2.06 Å, 1 B at 2.13 Å, 13 Mn at 2.40–3.56 Å
Mn ×2 at 0.5000 0.5000 0.5148; neighbours 12 Mn at 2.48–2.59 Å, 2 B at 2.78 Å
Mn ×4 at 0.5000 0.2500 0.9975; neighbours 16 Mn at 2.39–2.92 Å
B ×4 at 0.2727 0.0000 0.2703; neighbours 9 Mn at 2.11–2.78 Å
C ×4 at 0.5000 0.2224 0.4978; neighbours 8 Mn at 2.06–2.10 Å
C ×4 at 0.2239 0.5000 0.2216; neighbours 8 Mn at 2.06–2.11 Å
Volume 291.9 Å³ per formula unit, formation energy -78 kcal/mol

---

### VMnGa5
Space group Cmmm (No. 65), 28 atoms in the conventional cell
Cell: a = 12.522 Å, b = 12.595 Å, c = 2.685 Å
Mn ×4 at 0.8212 0.5000 0.0000; neighbours 10 Ga at 2.61–2.73 Å, 2 Mn at 2.68 Å
V ×4 at 0.5000 0.3212 0.0000; neighbours 10 Ga at 2.62–2.73 Å, 2 V at 2.68 Å
Ga ×8 at 0.6164 0.8214 0.5000; neighbours 2 V at 2.67 Å, 6 Ga at 2.68–2.91 Å, 2 Mn at 2.73 Å
Ga ×8 at 0.3207 0.6162 0.5000; neighbours 2 Mn at 2.67 Å, 6 Ga at 2.68–2.93 Å, 2 V at 2.73 Å
Ga ×2 at 0.5000 0.0000 0.5000; neighbours 4 Mn at 2.61 Å, 6 Ga at 2.68 Å
Ga ×2 at 0.5000 0.5000 0.5000; neighbours 4 V at 2.62 Å, 6 Ga at 2.68 Å
Volume 105.9 Å³ per formula unit, formation energy -35 kcal/mol

---

### Li11V6O5F19
Space group P1 (No. 1), 41 atoms in the conventional cell
Cell: a = 4.928 Å, b = 5.408 Å, c = 15.671 Å, α = 97.76 °, β = 90.76 °, γ = 90.75 °
Li ×1 at 0.5195 0.5655 0.2248; neighbours 5 F at 1.82–2.37 Å
Li ×1 at 0.0186 0.9065 0.7709; neighbours 3 F at 1.83–2.12 Å, 1 O at 1.95 Å
Li ×1 at 0.4893 0.8081 0.4404; neighbours 3 F at 1.83–1.98 Å, 2 O at 2.02–2.10 Å
Li ×1 at 0.0096 0.3897 0.1412; neighbours 4 F at 1.84–2.33 Å, 1 O at 1.90 Å
Li ×1 at 0.5222 0.9225 0.8866; neighbours 3 F at 1.84–2.19 Å, 1 O at 1.95 Å
Li ×1 at 0.9968 0.9654 0.2176; neighbours 4 F at 1.84–1.97 Å
Li ×1 at 0.9851 0.0151 0.4812; neighbours 3 F at 1.86–1.93 Å, 1 O at 2.04 Å
Li ×1 at 0.4689 0.4420 0.7765; neighbours 4 F at 1.82–2.23 Å, 1 O at 2.10 Å
Li ×1 at 0.4763 0.0896 0.1077; neighbours 3 F at 1.85–1.94 Å, 1 O at 2.02 Å
Li ×1 at 0.4587 0.4210 0.5072; neighbours 4 F at 1.88–2.09 Å, 1 O at 2.16 Å
Li ×1 at 0.9708 0.3902 0.8866; neighbours 4 F at 1.86–2.30 Å, 1 O at 2.02 Å
V ×1 at 0.0307 0.6432 0.3411; neighbours 2 O at 1.85 Å, 4 F at 1.96–2.20 Å
V ×1 at 0.4782 0.8147 0.6617; neighbours 1 O at 1.86 Å, 5 F at 1.90–2.03 Å
V ×1 at 0.5010 0.4729 0.9998; neighbours 2 O at 1.86–1.89 Å, 4 F at 2.01–2.08 Å
V ×1 at 0.0021 0.0211 0.9963; neighbours 2 O at 1.86 Å, 4 F at 2.00–2.07 Å
V ×1 at 0.4671 0.1657 0.3356; neighbours 2 O at 1.84–1.87 Å, 4 F at 2.00–2.13 Å
V ×1 at 0.0011 0.3408 0.6636; neighbours 1 O at 1.85 Å, 5 F at 1.89–2.03 Å
O ×1 at 0.3245 0.4699 0.3789; neighbours 2 V at 1.84–1.87 Å, 2 Li at 2.10–2.16 Å
O ×1 at 0.2220 0.2907 0.0425; neighbours 2 V at 1.86 Å, 2 Li at 1.90–2.02 Å
O ×1 at 0.1992 0.9522 0.3698; neighbours 2 V at 1.85–1.87 Å, 2 Li at 2.02–2.04 Å
O ×1 at 0.7159 0.2004 0.9549; neighbours 2 V at 1.88 Å, 2 Li at 1.95–2.02 Å
O ×1 at 0.1996 0.6287 0.7027; neighbours 2 V at 1.85 Å, 2 Li at 1.95–2.10 Å
F ×1 at 0.7874 0.3538 0.2852; neighbours 2 V at 2.05–2.09 Å, 1 Li at 2.06 Å
F ×1 at 0.1613 0.0023 0.8787; neighbours 3 Li at 1.83–2.30 Å, 1 V at 2.00 Å
F ×1 at 0.3459 0.7897 0.5463; neighbours 2 Li at 1.83–2.09 Å, 1 V at 1.90 Å
F ×1 at 0.1596 0.6473 0.2181; neighbours 3 Li at 1.84–1.91 Å, 1 V at 2.04 Å
F ×1 at 0.6552 0.8196 0.7765; neighbours 3 Li at 1.85–2.23 Å, 1 V at 1.99 Å
F ×1 at 0.6689 0.5044 0.1184; neighbours 2 Li at 1.82–1.84 Å, 1 V at 2.01 Å
F ×1 at 0.8325 0.6846 0.4494; neighbours 2 Li at 1.84–1.93 Å, 1 V at 1.96 Å
F ×1 at 0.2925 0.1342 0.7117; neighbours 2 Li at 2.01–2.12 Å, 2 V at 2.03 Å
F ×1 at 0.3182 0.8074 0.0334; neighbours 1 Li at 1.94 Å, 2 V at 2.04–2.07 Å
F ×1 at 0.7987 0.0131 0.6330; neighbours 2 V at 1.99–2.02 Å
F ×1 at 0.7023 0.8512 0.2876; neighbours 2 Li at 1.92–1.97 Å, 2 V at 2.13–2.20 Å
F ×1 at 0.1518 0.2765 0.5526; neighbours 2 Li at 1.86–1.88 Å, 1 V at 1.89 Å
F ×1 at 0.3297 0.5000 0.8841; neighbours 2 Li at 1.82–1.86 Å, 1 V at 2.01 Å
F ×1 at 0.8447 0.0333 0.1157; neighbours 3 Li at 1.84–2.07 Å, 1 V at 2.03 Å
F ×1 at 0.3131 0.1645 0.2149; neighbours 4 Li at 1.87–2.37 Å, 1 V at 2.03 Å
F ×1 at 0.8277 0.3297 0.7745; neighbours 2 Li at 1.87 Å, 1 V at 1.95 Å
F ×1 at 0.6496 0.1478 0.4491; neighbours 3 Li at 1.89–1.98 Å, 1 V at 2.00 Å
F ×1 at 0.7971 0.6973 0.9541; neighbours 2 V at 2.04–2.08 Å, 2 Li at 2.05–2.19 Å
F ×1 at 0.6757 0.5034 0.6199; neighbours 2 V at 1.99 Å, 1 Li at 2.05 Å
Volume 413.7 Å³ per formula unit, formation energy -2836 kcal/mol

---

### Lu3Th
Space group I4/mmm (No. 139), 8 atoms in the conventional cell
Cell: a = 4.959 Å, c = 9.771 Å
Lu ×4 at 0.0000 0.5000 0.2500; neighbours 8 Lu at 3.48–3.51 Å, 4 Th at 3.48 Å
Lu ×2 at 0.0000 0.0000 0.5000; neighbours 8 Lu at 3.48 Å, 6 Th at 3.51–4.89 Å
Th ×2 at 0.0000 0.0000 0.0000; neighbours 14 Lu at 3.48–4.89 Å, 4 Th at 4.96 Å
Volume 120.1 Å³ per formula unit, formation energy 2 kcal/mol


SrCuE in P6_3/mmc (No. 194): E = P, As, Sb and Bi (±0.05 eV per atom)

| compound | a (Å) | c (Å) | volume per formula unit (Å³) | energy of formation (eV per formula unit) |
| --- | --- | --- | --- | --- |
| SrCuP | 4.131 | 8.315 | 61.5 | -2.84 |
| SrCuAs | 4.259 | 8.388 | 65.9 | -2.87 |
| SrCuSb | 4.507 | 8.688 | 76.4 | -2.58 |
| SrCuBi | 4.611 | 8.720 | 80.3 | -2.07 |


Crystal structures of SrCuSi (±0.5 kcal/mol)

a) P6_3/mmc, 67.6 Å³ per formula unit, energy above the lowest 0.0 kcal/mol; a = 4.105 Å, c = 9.259 Å
   Sr (0.000, 0.000, 0.500): 6 Si at 3.31 Å, 6 Cu at 3.31 Å, 8 Sr at 4.11–4.63 Å
   Cu (0.667, 0.333, 0.250): 3 Si at 2.37 Å, 6 Sr at 3.31 Å
   Si (0.667, 0.333, 0.750): 3 Cu at 2.37 Å, 6 Sr at 3.31 Å
b) P-6m2, 67.4 Å³ per formula unit, energy above the lowest 0.5 kcal/mol; a = 4.104 Å, c = 4.619 Å
   Sr (0.667, 0.333, 0.500): 6 Si at 3.31 Å, 6 Cu at 3.31 Å, 8 Sr at 4.10–4.62 Å
   Cu (0.000, 0.000, 0.000): 3 Si at 2.37 Å, 6 Sr at 3.31 Å
   Si (0.333, 0.667, 0.000): 3 Cu at 2.37 Å, 6 Sr at 3.31 Å


Sr2CuTSO3 in P4/nmm (No. 129): T = Cr, Mn, Fe and Co (±3 kJ/mol per atom)

compound,a (Å),c (Å),T–O distance (Å),formation energy from the elements (kJ/mol)
Sr2CuCrSO3,3.891,15.275,1.88,−1800
Sr2CuMnSO3,3.824,15.876,1.93,−1752
Sr2CuFeSO3,3.884,15.546,1.89,−1684
Sr2CuCoSO3,3.869,15.559,1.86,−1525


Crystal structures of Sr2CuF6 (±6 kJ/mol)

A) Cmce, 132.3 Å³ per formula unit, relative energy 0.0 kJ/mol; a = 16.389 Å, b = 5.684 Å, c = 5.681 Å
   Sr: 8 F at 2.45–2.50 Å
   Cu: 4 F at 1.89 Å
   F: 0 to 1 Cu at 1.89 Å, 2 to 4 Sr at 2.45–2.50 Å

B) C222, 132.8 Å³ per formula unit, relative energy 29.2 kJ/mol; a = 8.016 Å, b = 8.077 Å, c = 16.403 Å
   Sr: 8 F at 2.45–2.52 Å
   Cu: 4 F at 1.87–1.97 Å
   F: 0 to 1 Cu at 1.87–1.97 Å, 2 to 4 Sr at 2.45–2.52 Å


Reactions of solids, 0 K

SrF2 + BaS ⟶ SrS + BaF2   0.12 ± 0.11 eV
Na2S + BaBr2 ⟶ 2 NaBr + BaS   -0.67 ± 0.14 eV